Relaxed crystal structures (calculated, ±0.04 eV/atom)

### Nd2USe4
Space group I-42d (No. 122), 28 atoms in the conventional cell
Cell: a = 8.787 Å, c = 8.757 Å
Nd ×8; neighbours 8 Se at 2.96–3.12 Å
U ×4; neighbours 8 Se at 2.96–3.10 Å
Se ×16; neighbours 2 U at 2.96–3.10 Å, 4 Nd at 2.96–3.12 Å
Volume 169.0 Å³ per formula unit, formation energy -2.009 eV/atom

---

### NaBi3V2O10
Space group P1 (No. 1), 16 atoms in the conventional cell
Cell: a = 5.503 Å, b = 7.035 Å, c = 7.100 Å, α = 107.52 °, β = 112.19 °, γ = 95.95 °
Na ×1; neighbours 7 O at 2.41–2.85 Å
V ×1; neighbours 4 O at 1.68–1.76 Å
V ×1; neighbours 4 O at 1.65–1.77 Å
Bi ×1; neighbours 6 O at 2.11–2.85 Å
Bi ×1; neighbours 6 O at 2.15–2.91 Å
Bi ×1; neighbours 6 O at 2.23–2.69 Å
O ×1; neighbours 3 Bi at 2.11–2.27 Å, 1 Na at 2.61 Å
O ×1; neighbours 3 Bi at 2.15–2.27 Å, 1 Na at 2.43 Å
O ×1; neighbours 1 V at 1.73 Å, 1 Bi at 2.28 Å, 1 Na at 2.41 Å
O ×1; neighbours 1 V at 1.74 Å, 2 Bi at 2.36–2.39 Å, 1 Na at 2.85 Å
O ×1; neighbours 1 V at 1.77 Å, 2 Bi at 2.31–2.39 Å
O ×1; neighbours 1 V at 1.71 Å, 1 Bi at 2.35 Å, 1 Na at 2.46 Å
O ×1; neighbours 1 V at 1.76 Å, 2 Bi at 2.36–2.40 Å
O ×1; neighbours 1 V at 1.70 Å, 1 Bi at 2.22 Å, 1 Na at 2.46 Å
O ×1; neighbours 1 V at 1.65 Å, 1 Na at 2.50 Å, 1 Bi at 2.91 Å
O ×1; neighbours 1 V at 1.68 Å, 2 Bi at 2.69–2.85 Å
Volume 235.2 Å³ per formula unit, formation energy -1.873 eV/atom